Crystal structures (computed, ±0.03 eV per atom)

### K2LiBiCl6
Space group Fm-3m (No. 225), 40 atoms in the conventional cell
Cell: a = 10.293 Å
K ×8 at 0.7500 0.2500 0.7500; neighbours 12 Cl at 3.64 Å
Li ×4 at 0.0000 0.0000 0.0000; neighbours 6 Cl at 2.49 Å
Bi ×4 at 0.5000 0.0000 0.0000; neighbours 6 Cl at 2.66 Å
Cl ×24 at 0.7585 0.0000 0.0000; neighbours 1 Li at 2.49 Å, 1 Bi at 2.66 Å, 4 K at 3.64 Å
Volume 272.6 Å³ per formula unit, formation energy -17.12 eV per formula unit
Same arrangement of atoms: Cs2AgScCl6, Cs2NaYBr6, K2NdAuCl6, Ba2MnWO6

### TbLuO3
Space group Pnma (No. 62), 20 atoms in the conventional cell
Cell: a = 5.870 Å, b = 8.225 Å, c = 5.596 Å
Tb ×4 at 0.4431 0.2500 0.0201; neighbours 8 O at 2.24–3.03 Å
Lu ×4 at 0.0000 0.5000 0.0000; neighbours 6 O at 2.17–2.25 Å
O ×4 at 0.9268 0.7500 0.1434; neighbours 2 Tb at 2.24–2.36 Å, 2 Lu at 2.25 Å
O ×8 at 0.6910 0.0764 0.1872; neighbours 2 Lu at 2.17 Å, 3 Tb at 2.24–3.03 Å
Volume 67.6 Å³ per formula unit, formation energy -19.28 eV per formula unit

### PdBr2
Space group C2/c (No. 15), 12 atoms in the conventional cell
Cell: a = 12.767 Å, b = 3.918 Å, c = 6.547 Å, β = 101.66 °
Pd ×4 at 0.0000 0.0000 0.0000; neighbours 4 Br at 2.43 Å
Br ×8 at 0.1326 0.8270 0.3023; neighbours 2 Pd at 2.43 Å
Volume 80.2 Å³ per formula unit, formation energy -1.16 eV per formula unit

---

Crystal structures (±5 kJ/mol per atom)

LiCa2C3H
Space group P4/mbm (No. 127), 14 atoms in the conventional cell
Cell: a = 6.778 Å, c = 3.738 Å
Li ×2 at 0.5000 0.5000 0.0000; neighbours 2 H at 1.87 Å
Ca ×4 at 0.6813 0.1813 0.5000; neighbours 2 H at 2.49 Å, 8 C at 2.55–2.88 Å
H ×2 at 0.5000 0.5000 0.5000; neighbours 2 Li at 1.87 Å, 4 Ca at 2.49 Å
C ×4 at 0.1384 0.6384 0.0000; neighbours 1 C at 1.33 Å, 6 Ca at 2.55–2.88 Å
C ×2 at 0.5000 0.0000 0.0000; neighbours 2 C at 1.33 Å, 4 Ca at 2.55 Å
Volume 85.9 Å³ per formula unit, formation energy -230 kJ/mol

---

SiP2
Space group Pa-3 (No. 205), 12 atoms in the conventional cell
Cell: a = 5.687 Å
Si ×4 at 0.5000 0.0000 0.0000; neighbours 6 P at 2.39 Å
P ×8 at 0.1094 0.1094 0.1094; neighbours 1 P at 2.16 Å, 3 Si at 2.39 Å
Volume 46.0 Å³ per formula unit, formation energy -50 kJ/mol

---

Na2Ca5TiSi4O16F2
Space group P2_1 (No. 4), 60 atoms in the conventional cell
Cell: a = 7.270 Å, b = 5.659 Å, c = 19.001 Å, β = 100.76 °
Na ×2 at 0.2477 0.6636 0.2602; neighbours 2 F at 2.23–2.37 Å, 4 O at 2.31–2.84 Å
Na ×2 at 0.7619 0.6654 0.2613; neighbours 2 F at 2.26–2.38 Å, 4 O at 2.32–3.03 Å
Ca ×2 at 0.4044 0.3216 0.5543; neighbours 7 O at 2.31–2.70 Å
Ca ×2 at 0.9070 0.5082 0.0643; neighbours 1 F at 2.37 Å, 8 O at 2.39–3.12 Å
Ca ×2 at 0.4004 0.4956 0.0453; neighbours 7 O at 2.31–2.56 Å
Ca ×2 at 0.9994 0.1664 0.2514; neighbours 2 F at 2.22 Å, 6 O at 2.32–2.73 Å
Ca ×2 at 0.8992 0.3213 0.5566; neighbours 7 O at 2.38–3.14 Å, 1 F at 2.41 Å
Ti ×2 at 0.5130 0.1175 0.2648; neighbours 6 O at 1.70–2.25 Å
Si ×2 at 0.2886 0.3168 0.3892; neighbours 4 O at 1.59–1.65 Å
Si ×2 at 0.8524 0.3182 0.3925; neighbours 4 O at 1.59–1.65 Å
Si ×2 at 0.7165 0.0053 0.1154; neighbours 4 O at 1.60–1.67 Å
Si ×2 at 0.1529 0.0075 0.1066; neighbours 4 O at 1.59–1.66 Å
O ×2 at 0.0574 0.3157 0.3669; neighbours 2 Si at 1.65 Å, 2 Ca at 2.32–3.14 Å
O ×2 at 0.3512 0.0939 0.4394; neighbours 1 Si at 1.60 Å, 3 Ca at 2.34–2.50 Å
O ×2 at 0.8411 0.0935 0.4425; neighbours 1 Si at 1.60 Å, 3 Ca at 2.37–2.49 Å
O ×2 at 0.2912 0.0554 0.1851; neighbours 1 Si at 1.66 Å, 1 Ti at 2.03 Å, 1 Na at 2.69 Å, 1 Ca at 2.73 Å
O ×2 at 0.4443 0.3807 0.1751; neighbours 1 Ti at 2.25 Å, 1 Ca at 2.51 Å, 2 Na at 2.84–3.03 Å
O ×2 at 0.7217 0.3007 0.3123; neighbours 1 Si at 1.64 Å, 1 Ti at 1.92 Å, 1 Na at 2.32 Å, 1 Ca at 2.62 Å
O ×2 at 0.1793 0.7530 0.0743; neighbours 1 Si at 1.59 Å, 3 Ca at 2.31–2.97 Å
O ×2 at 0.3322 0.2950 0.3078; neighbours 1 Si at 1.64 Å, 1 Ti at 1.95 Å, 1 Na at 2.31 Å, 1 Ca at 2.56 Å
O ×2 at 0.5249 0.8585 0.3106; neighbours 1 Ti at 1.70 Å, 2 Na at 2.34–2.37 Å, 1 Ca at 2.53 Å
O ×2 at 0.9497 0.0097 0.1341; neighbours 2 Si at 1.66 Å, 3 Ca at 2.36–3.12 Å
O ×2 at 0.1511 0.2198 0.0507; neighbours 1 Si at 1.60 Å, 3 Ca at 2.41–2.46 Å
O ×2 at 0.3496 0.2662 0.9269; neighbours 1 Si at 1.60 Å, 3 Ca at 2.36–2.56 Å
O ×2 at 0.6795 0.0247 0.1969; neighbours 1 Si at 1.62 Å, 1 Ti at 2.00 Å, 1 Na at 2.39 Å, 1 Ca at 2.50 Å
O ×2 at 0.8357 0.5610 0.4332; neighbours 1 Si at 1.59 Å, 3 Ca at 2.33–2.67 Å
O ×2 at 0.6531 0.2300 0.0648; neighbours 1 Si at 1.61 Å, 3 Ca at 2.35–2.45 Å
O ×2 at 0.6521 0.0600 0.5709; neighbours 1 Si at 1.59 Å, 3 Ca at 2.31–2.70 Å
F ×2 at 0.0298 0.0041 0.8088; neighbours 2 Ca at 2.22–2.37 Å, 2 Na at 2.37 Å
F ×2 at 0.9654 0.3335 0.6859; neighbours 2 Ca at 2.22–2.41 Å, 2 Na at 2.23–2.26 Å
Volume 384.0 Å³ per formula unit, formation energy -9151 kJ/mol

---

Sc5NCl8
Space group C2/m (No. 12), 28 atoms in the conventional cell
Cell: a = 17.587 Å, b = 3.468 Å, c = 11.911 Å, β = 129.97 °
Sc ×4 at 0.1604 0.0000 0.1738; neighbours 1 N at 2.18 Å, 5 Cl at 2.53–2.78 Å
Sc ×4 at 0.0128 0.5000 0.8901; neighbours 2 N at 2.27 Å, 4 Cl at 2.54–2.65 Å
Sc ×2 at 0.5000 0.5000 0.5000; neighbours 6 Cl at 2.53–2.55 Å
N ×2 at 0.0000 0.0000 0.0000; neighbours 6 Sc at 2.18–2.27 Å
Cl ×4 at 0.9676 0.0000 0.2584; neighbours 3 Sc at 2.55–2.65 Å
Cl ×4 at 0.1699 0.5000 0.3369; neighbours 3 Sc at 2.53–2.54 Å
Cl ×4 at 0.7981 0.5000 0.9337; neighbours 3 Sc at 2.53–2.55 Å
Cl ×4 at 0.6349 0.0000 0.6033; neighbours 3 Sc at 2.53–2.78 Å
Volume 278.3 Å³ per formula unit, formation energy -2985 kJ/mol

---

ScFeO3
Space group Pnma (No. 62), 20 atoms in the conventional cell
Cell: a = 5.369 Å, b = 7.519 Å, c = 5.028 Å
Sc ×4 at 0.4276 0.7500 0.5259; neighbours 8 O at 2.06–2.73 Å
Fe ×4 at 0.0000 0.0000 0.5000; neighbours 6 O at 1.96–2.04 Å
O ×4 at 0.9358 0.2500 0.6437; neighbours 2 Fe at 2.04 Å, 2 Sc at 2.06–2.13 Å
O ×8 at 0.6905 0.5735 0.6861; neighbours 2 Fe at 1.96–1.99 Å, 3 Sc at 2.10–2.73 Å
Volume 50.7 Å³ per formula unit, formation energy -1352 kJ/mol

---

Lu2Te3
Space group P-4m2 (No. 115), 5 atoms in the conventional cell
Cell: a = 4.133 Å, c = 8.557 Å
Lu ×2 at 0.0000 0.5000 0.2606; neighbours 7 Te at 3.04–3.16 Å, 4 Lu at 4.13 Å
Te ×2 at 0.0000 0.5000 0.6303; neighbours 5 Lu at 3.07–3.16 Å
Te ×1 at 0.0000 0.0000 0.0000; neighbours 4 Lu at 3.04 Å
Volume 146.2 Å³ per formula unit, formation energy -729 kJ/mol

---

Sr2ZrMoO6
Space group P4/mmm (No. 123), 10 atoms in the conventional cell
Cell: a = 4.037 Å, c = 8.156 Å
Sr ×2 at 0.5000 0.5000 0.2554; neighbours 12 O at 2.84–2.90 Å
Zr ×1 at 0.0000 0.0000 0.0000; neighbours 6 O at 2.02–2.07 Å
Mo ×1 at 0.0000 0.0000 0.5000; neighbours 6 O at 2.00 Å
O ×2 at 0.0000 0.0000 0.2543; neighbours 1 Mo at 2.00 Å, 1 Zr at 2.07 Å, 4 Sr at 2.85 Å
O ×2 at 0.0000 0.5000 0.0000; neighbours 2 Zr at 2.02 Å, 4 Sr at 2.90 Å
O ×2 at 0.0000 0.5000 0.5000; neighbours 2 Mo at 2.02 Å, 4 Sr at 2.84 Å
Volume 132.9 Å³ per formula unit, formation energy -2975 kJ/mol

---

AgU2Ge2O12
Space group P1 (No. 1), 34 atoms in the conventional cell
Cell: a = 6.883 Å, b = 8.609 Å, c = 8.877 Å, α = 73.23 °, β = 89.99 °, γ = 83.52 °
U ×1 at 0.7484 0.9958 0.4038; neighbours 7 O at 1.79–2.81 Å
U ×1 at 0.2699 0.4084 0.0239; neighbours 7 O at 1.79–2.46 Å
U ×1 at 0.2241 0.0144 0.6240; neighbours 7 O at 1.79–2.61 Å
U ×1 at 0.7509 0.6182 0.9945; neighbours 7 O at 1.79–2.44 Å
Ag ×1 at 0.4973 0.4101 0.3987; neighbours 4 O at 1.91–2.08 Å
Ag ×1 at 0.9920 0.4147 0.3917; neighbours 4 O at 1.98–2.07 Å
Ge ×1 at 0.2492 0.9919 0.2587; neighbours 4 O at 1.73–1.75 Å
Ge ×1 at 0.7845 0.2317 0.0073; neighbours 4 O at 1.71–1.77 Å
Ge ×1 at 0.2259 0.7935 0.0173; neighbours 4 O at 1.71–1.76 Å
Ge ×1 at 0.7243 0.0315 0.7750; neighbours 4 O at 1.72–1.75 Å
O ×1 at 0.6776 0.2259 0.3576; neighbours 1 U at 1.91 Å, 1 Ag at 2.02 Å
O ×1 at 0.2478 0.4000 0.2722; neighbours 2 Ag at 2.07 Å, 1 U at 2.19 Å
O ×1 at 0.8189 0.7819 0.4374; neighbours 1 U at 1.79 Å
O ×1 at 0.2798 0.4328 0.8166; neighbours 1 U at 1.79 Å
O ×1 at 0.4388 0.9636 0.3968; neighbours 1 Ge at 1.74 Å, 2 U at 2.18–2.61 Å
O ×1 at 0.5893 0.3724 0.0313; neighbours 1 Ge at 1.76 Å, 2 U at 2.18–2.44 Å
O ×1 at 0.0685 0.0445 0.3798; neighbours 1 Ge at 1.75 Å, 2 U at 2.29–2.35 Å
O ×1 at 0.9578 0.3660 0.0170; neighbours 1 Ge at 1.77 Å, 2 U at 2.22–2.42 Å
O ×1 at 0.4294 0.6470 0.0345; neighbours 1 Ge at 1.75 Å, 2 U at 2.24–2.46 Å
O ×1 at 0.5248 0.0684 0.6445; neighbours 1 Ge at 1.74 Å, 2 U at 2.19–2.81 Å
O ×1 at 0.0686 0.6568 0.9856; neighbours 1 Ge at 1.76 Å, 2 U at 2.25–2.35 Å
O ×1 at 0.9000 0.9879 0.6451; neighbours 1 Ge at 1.75 Å, 2 U at 2.27–2.36 Å
O ×1 at 0.2960 0.1536 0.0993; neighbours 1 Ge at 1.73 Å, 1 U at 2.09 Å
O ×1 at 0.8020 0.0508 0.1541; neighbours 1 Ge at 1.71 Å, 1 U at 2.17 Å
O ×1 at 0.1446 0.2504 0.5667; neighbours 1 U at 1.96 Å, 1 Ag at 1.98 Å
O ×1 at 0.8113 0.5612 0.2201; neighbours 1 U at 1.95 Å, 1 Ag at 2.00 Å
O ×1 at 0.2773 0.7972 0.6747; neighbours 1 U at 1.79 Å
O ×1 at 0.7209 0.6454 0.7880; neighbours 1 U at 1.79 Å
O ×1 at 0.2022 0.9785 0.8751; neighbours 1 Ge at 1.71 Å, 1 U at 2.17 Å
O ×1 at 0.7108 0.8759 0.9462; neighbours 1 Ge at 1.72 Å, 1 U at 2.12 Å
O ×1 at 0.2059 0.8198 0.2053; neighbours 2 Ge at 1.74–1.75 Å
O ×1 at 0.7691 0.2098 0.8189; neighbours 2 Ge at 1.74 Å
O ×1 at 0.3470 0.5847 0.4540; neighbours 1 Ag at 1.91 Å
O ×1 at 0.7454 0.4432 0.5124; neighbours 2 Ag at 2.04–2.07 Å
Volume 250.1 Å³ per formula unit, formation energy -3306 kJ/mol